Crystal structures (calculated, ±0.05 eV per atom)

### Li3Mn2C2P2O14
Space group P2_1 (No. 4), 46 atoms in the conventional cell
Cell: a = 9.639 Å, b = 6.136 Å, c = 9.942 Å, β = 116.77 °
Li ×2; neighbours 4 O at 1.87–2.07 Å
Li ×2; neighbours 5 O at 1.92–2.20 Å
Li ×2; neighbours 5 O at 1.93–2.27 Å
Mn ×2; neighbours 6 O at 1.87–1.94 Å, 1 C at 2.37 Å
Mn ×2; neighbours 6 O at 1.88–2.15 Å
P ×2; neighbours 4 O at 1.51–1.56 Å
P ×2; neighbours 4 O at 1.52–1.55 Å
C ×2; neighbours 3 O at 1.25–1.33 Å
C ×2; neighbours 3 O at 1.21–1.33 Å, 1 Mn at 2.37 Å
O ×2; neighbours 1 C at 1.31 Å, 1 Mn at 1.91 Å, 1 Li at 2.00 Å
O ×2; neighbours 1 C at 1.33 Å, 1 Mn at 1.98 Å, 2 Li at 2.06–2.12 Å
O ×2; neighbours 1 C at 1.21 Å, 1 Li at 1.92 Å
O ×2; neighbours 1 C at 1.27 Å, 1 Li at 1.87 Å, 1 Mn at 2.15 Å
O ×2; neighbours 1 C at 1.25 Å, 2 Li at 1.92 Å
O ×2; neighbours 1 C at 1.33 Å, 1 Mn at 1.94 Å, 2 Li at 2.20–2.27 Å
O ×2; neighbours 1 P at 1.54 Å, 1 Mn at 1.88 Å
O ×2; neighbours 1 P at 1.53 Å, 1 Mn at 1.87 Å
O ×2; neighbours 1 P at 1.52 Å, 1 Mn at 1.90 Å, 1 Li at 2.10 Å
O ×2; neighbours 1 P at 1.52 Å, 1 Mn at 1.89 Å, 1 Li at 2.17 Å
O ×2; neighbours 1 P at 1.55 Å, 1 Mn at 1.91 Å, 1 Li at 2.07 Å
O ×2; neighbours 1 P at 1.52 Å, 1 Mn at 1.88 Å
O ×2; neighbours 1 P at 1.51 Å, 2 Li at 2.06–2.25 Å, 1 Mn at 2.15 Å
O ×2; neighbours 1 P at 1.56 Å, 1 Mn at 1.90 Å
Volume 262.5 Å³ per formula unit, formation energy -48.82 eV per formula unit

### Li2CoH8C2O10
Space group P2_1/c (No. 14), 46 atoms in the conventional cell
Cell: a = 5.819 Å, b = 5.697 Å, c = 12.178 Å, β = 109.18 °
Li ×4; neighbours 4 O at 1.91–2.19 Å
Co ×2; neighbours 6 O at 2.08 Å
H ×4; neighbours 1 O at 0.99 Å
H ×4; neighbours 1 O at 0.99 Å
H ×4; neighbours 1 O at 0.98 Å
H ×4; neighbours 1 O at 0.99 Å
C ×4; neighbours 3 O at 1.28 Å
O ×4; neighbours 2 H at 0.98 Å, 1 Co at 2.10 Å, 1 Li at 2.19 Å
O ×4; neighbours 1 C at 1.29 Å, 1 Li at 2.03 Å
O ×4; neighbours 2 H at 0.99 Å, 1 Co at 2.09 Å
O ×4; neighbours 1 C at 1.28 Å, 1 Li at 2.06 Å, 1 Co at 2.08 Å
O ×4; neighbours 1 C at 1.28 Å, 1 Li at 1.91 Å
Volume 190.7 Å³ per formula unit, formation energy -32.77 eV per formula unit

* * *

Crystal structures (±0.05 eV/atom)

### Li3Co4SnO8
Space group C2/c (No. 15), 64 atoms in the conventional cell
Cell: a = 10.192 Å, b = 6.012 Å, c = 10.204 Å, β = 107.67 °
Li ×4 at 0.2500 0.7500 0.5000; neighbours 6 O at 2.09–2.23 Å
Li ×8 at 0.7593 0.4928 0.7645; neighbours 6 O at 1.99–2.44 Å
Co ×4 at 0.2500 0.7500 0.0000; neighbours 6 O at 2.07–2.14 Å
Co ×4 at 0.0000 0.2453 0.7500; neighbours 6 O at 2.07–2.14 Å
Co ×4 at 0.0000 0.0000 0.5000; neighbours 6 O at 2.08–2.15 Å
Co ×4 at 0.0000 0.5000 0.0000; neighbours 6 O at 1.95 Å
Sn ×4 at 0.0000 0.2548 0.2500; neighbours 6 O at 2.04–2.07 Å
O ×8 at 0.3855 0.7726 0.3826; neighbours 2 Co at 1.95–2.15 Å, 3 Li at 2.04–2.37 Å, 1 Sn at 2.04 Å
O ×8 at 0.3888 0.7647 0.8885; neighbours 4 Co at 1.95–2.08 Å, 2 Li at 2.05–2.44 Å
O ×8 at 0.8782 0.0140 0.1327; neighbours 2 Li at 1.99–2.23 Å, 1 Sn at 2.04 Å, 3 Co at 2.10–2.12 Å
O ×8 at 0.8845 0.5028 0.6213; neighbours 3 Co at 1.95–2.14 Å, 1 Sn at 2.07 Å, 2 Li at 2.17–2.21 Å
Volume 148.9 Å³ per formula unit, formation energy -1.689 eV/atom

### PrAgZnP2
Space group P3m1 (No. 156), 5 atoms in the conventional cell
Cell: a = 4.145 Å, c = 6.738 Å
Pr ×1 at 0.6667 0.3333 0.9872; neighbours 6 P at 2.86–2.97 Å, 3 Ag at 3.37 Å, 3 Zn at 3.55 Å, 6 Pr at 4.14 Å
Zn ×1 at 0.3333 0.6667 0.3765; neighbours 4 P at 2.54 Å, 3 Ag at 2.96 Å, 3 Pr at 3.55 Å
Ag ×1 at 0.0000 0.0000 0.6343; neighbours 4 P at 2.52–2.60 Å, 3 Zn at 2.96 Å, 3 Pr at 3.37 Å
P ×1 at 0.0000 0.0000 0.2485; neighbours 3 Zn at 2.54 Å, 1 Ag at 2.60 Å, 3 Pr at 2.97 Å
P ×1 at 0.3333 0.6667 0.7534; neighbours 3 Ag at 2.52 Å, 1 Zn at 2.54 Å, 3 Pr at 2.86 Å
Volume 100.2 Å³ per formula unit, formation energy -0.793 eV/atom
Same arrangement of atoms: CeAgZnAs2, SmAgZnP2

### FeOF
Space group Pm (No. 6), 24 atoms in the conventional cell
Cell: a = 9.244 Å, b = 3.037 Å, c = 9.254 Å, β = 90.22 °
Fe ×1 at 0.0194 0.5000 0.9952; neighbours 3 O at 1.89 Å, 3 F at 2.09–2.12 Å
Fe ×1 at 0.0006 0.5000 0.5018; neighbours 6 O at 1.97–1.99 Å
Fe ×1 at 0.2194 0.0000 0.2563; neighbours 3 O at 1.80–1.91 Å, 3 F at 2.11–2.25 Å
Fe ×1 at 0.2239 0.0000 0.7383; neighbours 3 O at 1.84–1.90 Å, 3 F at 2.08–2.21 Å
Fe ×1 at 0.5196 0.5000 0.4956; neighbours 3 O at 1.90 Å, 3 F at 2.08–2.11 Å
Fe ×1 at 0.5010 0.5000 0.0015; neighbours 6 F at 1.92–1.98 Å
Fe ×1 at 0.7619 0.0000 0.2763; neighbours 3 O at 1.85–1.91 Å, 3 F at 2.09–2.19 Å
Fe ×1 at 0.7531 0.0000 0.7230; neighbours 3 O at 1.80–1.91 Å, 3 F at 2.12–2.22 Å
O ×1 at 0.0976 0.0000 0.4070; neighbours 3 Fe at 1.80–1.97 Å
O ×1 at 0.0981 0.0000 0.9006; neighbours 3 Fe at 1.90 Å
O ×1 at 0.1534 0.5000 0.1499; neighbours 3 Fe at 1.89–1.91 Å
O ×1 at 0.1558 0.5000 0.6494; neighbours 3 Fe at 1.84–1.98 Å
O ×1 at 0.5954 0.0000 0.3973; neighbours 3 Fe at 1.91 Å
O ×1 at 0.6452 0.5000 0.6580; neighbours 3 Fe at 1.90–1.91 Å
O ×1 at 0.8515 0.5000 0.3464; neighbours 3 Fe at 1.85–1.99 Å
O ×1 at 0.9045 0.0000 0.6007; neighbours 3 Fe at 1.80–1.98 Å
F ×1 at 0.3505 0.5000 0.3468; neighbours 3 Fe at 2.08–2.11 Å
F ×1 at 0.3564 0.5000 0.8518; neighbours 3 Fe at 1.92–2.21 Å
F ×1 at 0.4061 0.0000 0.1004; neighbours 3 Fe at 1.98–2.25 Å
F ×1 at 0.4007 0.0000 0.5992; neighbours 3 Fe at 2.08–2.11 Å
F ×1 at 0.5993 0.0000 0.9072; neighbours 3 Fe at 1.97–2.22 Å
F ×1 at 0.6510 0.5000 0.1458; neighbours 3 Fe at 1.92–2.19 Å
F ×1 at 0.8406 0.5000 0.8572; neighbours 3 Fe at 2.09–2.12 Å
F ×1 at 0.8949 0.0000 0.0946; neighbours 3 Fe at 2.09–2.12 Å
Volume 32.5 Å³ per formula unit, formation energy -2.054 eV/atom

### MnWO4
Space group P2/c (No. 13), 12 atoms in the conventional cell
Cell: a = 4.807 Å, b = 5.743 Å, c = 4.977 Å, β = 90.96 °
Mn ×2 at 0.5000 0.3160 0.2500; neighbours 6 O at 2.09–2.26 Å
W ×2 at 0.0000 0.8192 0.2500; neighbours 6 O at 1.79–2.13 Å
O ×4 at 0.7484 0.6248 0.1062; neighbours 1 W at 1.79 Å, 2 Mn at 2.15–2.26 Å
O ×4 at 0.7889 0.1025 0.0581; neighbours 2 W at 1.91–2.13 Å, 1 Mn at 2.09 Å
Volume 68.7 Å³ per formula unit, formation energy -2.293 eV/atom